Relaxed crystal structure (computed, ±1.2 kcal/mol per atom)

CaCeC4
Space group Cmmm (No. 65), 12 atoms in the conventional cell
Cell: a = 5.413 Å, b = 6.430 Å, c = 5.459 Å
Ca ×2 at 0.0000 0.5000 0.0000; neighbours 10 C at 2.58–2.80 Å, 8 Ce at 3.84–4.22 Å, 4 Ca at 4.20 Å
Ce ×2 at 0.5000 0.5000 0.5000; neighbours 10 C at 2.57–2.80 Å, 8 Ca at 3.84–4.22 Å, 4 Ce at 4.20 Å
C ×4 at 0.5000 0.4011 0.0000; neighbours 1 C at 1.27 Å, 3 Ca at 2.58–2.78 Å, 2 Ce at 2.80 Å
C ×4 at 0.5000 0.9004 0.5000; neighbours 1 C at 1.28 Å, 3 Ce at 2.57–2.78 Å, 2 Ca at 2.80 Å
Volume 95.0 Å³ per formula unit, formation energy -30 kcal/mol